Au–Br compounds (calculated, from a machine-learned potential, ±0.7 kcal/mol per atom of the compound)

| compound | Br per Au | formation energy per Au (kcal/mol) | formation energy per Br (kcal/mol) |
| --- | --- | --- | --- |
| AuBr | 1.00 | -2 | -2 |
| AuBr3 | 3.00 | -9 | -3 |

AuBr + Br2 -> AuBr3: -8 ± 1.8 kcal/mol, or -4 per Br